Lowest-energy products of mixtures of solids, 0 K (computed, from a machine-learned potential)

2 AsCl3 + 3 Pb → 2 As + 3 PbCl2   -4.40 ± 0.2 eV
PuO2 + Au: no products of lower energy found
BaCl2 + Ru: no products of lower energy found